Relaxed crystal structures (calculated, ±0.05 eV/atom)

Tl10Cd7Al24Si24O96
Space group P1 (No. 1), 161 atoms in the conventional cell
Cell: a = 17.521 Å, b = 17.529 Å, c = 17.569 Å, α = 119.53 °, β = 90.35 °, γ = 119.87 °
Al: neighbours 4 O at 1.69–1.81 Å
Tl: neighbours 3 to 4 O at 2.49–2.93 Å
Cd: neighbours 3 to 6 O at 2.11–2.43 Å
Si: neighbours 4 O at 1.58–1.68 Å
O: neighbours 1 Si at 1.58–1.68 Å, 1 Al at 1.69–1.81 Å, 0 to 1 Cd at 2.11–2.43 Å, 0 to 1 Tl at 2.49–2.93 Å
Volume 3838.4 Å³ per formula unit, formation energy -2.864 eV/atom

---

Tb7Cu3Te12
Space group P1 (No. 1), 22 atoms in the conventional cell
Cell: a = 7.459 Å, b = 7.464 Å, c = 14.115 Å, α = 95.03 °, β = 94.94 °, γ = 119.97 °
Tb ×1 at 0.5776 0.5816 0.7453; neighbours 6 Te at 3.01–3.08 Å, 1 Cu at 3.43 Å, 7 Tb at 4.24–4.36 Å
Tb ×1 at 0.3317 0.6637 0.9976; neighbours 6 Te at 3.03–3.07 Å, 6 Tb at 4.26–4.32 Å
Tb ×1 at 0.0895 0.7592 0.2524; neighbours 6 Te at 3.05–3.11 Å, 2 Cu at 3.45–3.50 Å, 7 Tb at 4.25–4.42 Å
Tb ×1 at 0.2460 0.9068 0.7458; neighbours 6 Te at 3.05–3.09 Å, 1 Cu at 3.37 Å, 7 Tb at 4.21–4.36 Å
Tb ×1 at 0.7469 0.0759 0.2523; neighbours 6 Te at 3.05–3.11 Å, 2 Cu at 3.45–3.49 Å, 7 Tb at 4.25–4.42 Å
Tb ×1 at 0.9203 0.2563 0.7458; neighbours 6 Te at 3.04–3.09 Å, 1 Cu at 3.37 Å, 7 Tb at 4.21–4.36 Å
Tb ×1 at 0.4178 0.4182 0.2525; neighbours 6 Te at 3.06–3.13 Å, 2 Cu at 3.49 Å, 7 Tb at 4.25–4.34 Å
Cu ×1 at 0.8615 0.5268 0.5786; neighbours 4 Te at 2.57–2.73 Å, 2 Cu at 3.26 Å, 3 Tb at 3.37–3.43 Å
Cu ×1 at 0.4739 0.1411 0.4284; neighbours 4 Te at 2.59–2.65 Å, 1 Cu at 3.27 Å, 3 Tb at 3.45–3.49 Å
Cu ×1 at 0.8097 0.8113 0.4286; neighbours 4 Te at 2.59–2.65 Å, 1 Cu at 3.26 Å, 3 Tb at 3.45–3.50 Å
Te ×1 at 0.2907 0.2876 0.8752; neighbours 4 Tb at 3.03–3.09 Å
Te ×1 at 0.8029 0.4607 0.3819; neighbours 3 Cu at 2.62–2.73 Å, 3 Tb at 3.08–3.13 Å
Te ×1 at 0.9536 0.6249 0.8764; neighbours 4 Tb at 3.04–3.08 Å
Te ×1 at 0.7099 0.7058 0.1237; neighbours 4 Tb at 3.05–3.06 Å
Te ×1 at 0.4527 0.7860 0.3846; neighbours 2 Cu at 2.59 Å, 3 Tb at 3.06–3.11 Å
Te ×1 at 0.8736 0.8793 0.6190; neighbours 2 Cu at 2.60–2.65 Å, 3 Tb at 3.04–3.08 Å
Te ×1 at 0.6274 0.9608 0.8754; neighbours 4 Tb at 3.03–3.09 Å
Te ×1 at 0.3787 0.0455 0.1236; neighbours 4 Tb at 3.05–3.07 Å
Te ×1 at 0.1277 0.1370 0.3836; neighbours 2 Cu at 2.59 Å, 3 Tb at 3.06–3.11 Å
Te ×1 at 0.5340 0.2008 0.6190; neighbours 2 Cu at 2.60–2.65 Å, 3 Tb at 3.05–3.08 Å
Te ×1 at 0.0402 0.3758 0.1258; neighbours 4 Tb at 3.05–3.08 Å
Te ×1 at 0.2110 0.5385 0.6157; neighbours 1 Cu at 2.57 Å, 3 Tb at 3.01–3.05 Å
Volume 670.3 Å³ per formula unit, formation energy -1.332 eV/atom

---

SbBr5F6
Space group C2/c (No. 15), 48 atoms in the conventional cell
Cell: a = 12.372 Å, b = 9.009 Å, c = 11.201 Å, β = 103.88 °
Sb ×4 at 0.0000 0.3609 0.7500; neighbours 6 F at 1.87–1.89 Å
Br ×4 at 0.5000 0.5000 0.0000; neighbours 2 Br at 2.52 Å
Br ×8 at 0.9222 0.2296 0.0769; neighbours 2 Br at 2.28–2.52 Å
Br ×8 at 0.3059 0.6195 0.1801; neighbours 1 Br at 2.28 Å
F ×8 at 0.1094 0.5083 0.7548; neighbours 1 Sb at 1.89 Å
F ×8 at 0.1080 0.2148 0.7536; neighbours 1 Sb at 1.87 Å
F ×8 at 0.0319 0.3642 0.9234; neighbours 1 Sb at 1.89 Å
Volume 303.0 Å³ per formula unit, formation energy -1.309 eV/atom

---

RbAsOF5
Space group Pnma (No. 62), 64 atoms in the conventional cell
Cell: a = 11.047 Å, b = 9.873 Å, c = 9.300 Å
Rb ×8 at 0.8483 0.4982 0.2240; neighbours 11 F at 2.78–3.64 Å, 2 O at 3.14–3.22 Å
As ×4 at 0.6114 0.7500 0.0502; neighbours 5 F at 1.72–1.74 Å, 1 O at 1.76 Å
As ×4 at 0.6121 0.7500 0.3976; neighbours 5 F at 1.73–1.74 Å, 1 O at 1.76 Å
O ×4 at 0.6743 0.7500 0.2240; neighbours 2 As at 1.76 Å, 2 Rb at 3.14 Å
O ×4 at 0.8403 0.7500 0.7454; neighbours 2 Rb at 3.22 Å
F ×4 at 0.5621 0.7500 0.8725; neighbours 1 As at 1.74 Å, 2 Rb at 2.98 Å
F ×4 at 0.4618 0.7500 0.3445; neighbours 1 As at 1.73 Å, 2 Rb at 2.86 Å
F ×8 at 0.7155 0.6263 0.9998; neighbours 1 As at 1.74 Å, 2 Rb at 2.85–2.93 Å
F ×8 at 0.5076 0.6248 0.0872; neighbours 1 As at 1.72 Å, 1 Rb at 2.78 Å
F ×8 at 0.6089 0.5738 0.4029; neighbours 1 As at 1.74 Å, 3 Rb at 3.11–3.21 Å
F ×4 at 0.7580 0.7500 0.4640; neighbours 1 As at 1.73 Å, 4 Rb at 3.49–3.64 Å
F ×4 at 0.5623 0.7500 0.5753; neighbours 1 As at 1.74 Å, 2 Rb at 2.98 Å
Volume 126.8 Å³ per formula unit, formation energy -2.239 eV/atom

---

RbRuH18N6Cl4O8
Space group R-3m (No. 166), 114 atoms in the conventional cell
Cell: a = 7.047 Å, c = 27.016 Å
Rb ×3 at 0.3333 0.6667 0.1667; neighbours 6 O at 2.89 Å, 8 Cl at 3.28–4.10 Å
H ×18 at 0.4190 0.2095 0.0191; neighbours 1 N at 1.02 Å
H ×36 at 0.3057 0.2683 0.0650; neighbours 1 N at 1.02 Å
Ru ×3 at 0.6667 0.3333 0.3333; neighbours 6 N at 2.10 Å
N ×18 at 0.2878 0.1439 0.0427; neighbours 3 H at 1.02 Å, 1 Ru at 2.10 Å
Cl ×6 at 0.3333 0.6667 0.2881; neighbours 1 Rb at 3.28 Å
Cl ×6 at 0.6667 0.3333 0.1482; neighbours 4 O at 1.43 Å, 3 Rb at 4.10 Å
O ×6 at 0.6667 0.3333 0.2013; neighbours 1 Cl at 1.43 Å
O ×18 at 0.8888 0.4444 0.1299; neighbours 1 Cl at 1.44 Å, 1 Rb at 2.89 Å
Volume 387.3 Å³ per formula unit, formation energy -0.488 eV/atom

---

CsK
Space group Cmmm (No. 65), 4 atoms in the conventional cell
Cell: a = 6.921 Å, b = 7.307 Å, c = 6.974 Å
Cs ×2 at 0.0000 0.0000 0.0000; neighbours 8 K at 4.91–5.05 Å, 4 Cs at 5.03 Å
K ×2 at 0.5000 0.0000 0.5000; neighbours 8 Cs at 4.91–5.05 Å, 4 K at 5.03 Å
Volume 176.4 Å³ per formula unit, formation energy 0.010 eV/atom

---

TmSbO4
Space group P2_1/c (No. 14), 24 atoms in the conventional cell
Cell: a = 7.495 Å, b = 5.283 Å, c = 7.402 Å, β = 98.51 °
Tm ×4 at 0.8529 0.2748 0.1114; neighbours 8 O at 2.18–2.87 Å
Sb ×4 at 0.3367 0.2309 0.6921; neighbours 6 O at 1.93–2.01 Å
O ×4 at 0.5682 0.0946 0.1911; neighbours 2 Sb at 1.97–2.01 Å, 1 Tm at 2.49 Å
O ×4 at 0.6687 0.6175 0.0618; neighbours 2 Sb at 1.97–2.00 Å, 1 Tm at 2.27 Å
O ×4 at 0.1127 0.0234 0.6739; neighbours 1 Sb at 1.99 Å, 3 Tm at 2.21–2.53 Å
O ×4 at 0.8218 0.4875 0.3811; neighbours 1 Sb at 1.93 Å, 3 Tm at 2.18–2.87 Å
Volume 72.5 Å³ per formula unit, formation energy -2.722 eV/atom

---

Mg6HfBi
Space group Amm2 (No. 38), 16 atoms in the conventional cell
Cell: a = 5.257 Å, b = 6.141 Å, c = 11.216 Å
Hf ×2 at 0.5000 0.5000 0.1704; neighbours 2 Bi at 3.07 Å, 10 Mg at 3.17–3.21 Å
Mg ×4 at 0.5000 0.2527 0.4195; neighbours 8 Mg at 3.04–3.20 Å, 2 Hf at 3.18–3.21 Å, 2 Bi at 3.20 Å
Mg ×4 at 0.0000 0.7390 0.0779; neighbours 8 Mg at 2.94–3.30 Å, 2 Hf at 3.18 Å, 2 Bi at 3.25 Å
Mg ×2 at 0.0000 0.0000 0.3356; neighbours 10 Mg at 3.07–3.30 Å, 2 Bi at 3.22 Å
Mg ×2 at 0.0000 0.5000 0.3285; neighbours 10 Mg at 3.07–3.22 Å, 2 Hf at 3.17 Å
Bi ×2 at 0.5000 0.0000 0.1705; neighbours 2 Hf at 3.07 Å, 10 Mg at 3.20–3.25 Å
Volume 181.0 Å³ per formula unit, formation energy 0.024 eV/atom